Crystal structure (computed, machine-learned potential, ±3 kJ/mol per atom)

### GaI3
Space group P2_1/c (No. 14), 16 atoms in the conventional cell
Cell: a = 9.503 Å, b = 5.971 Å, c = 11.733 Å, β = 107.78 °
Ga ×4 at 0.8008 0.9990 0.4507; neighbours 4 I at 2.49–2.67 Å
I ×4 at 0.6668 0.2548 0.2862; neighbours 1 Ga at 2.49 Å
I ×4 at 0.6678 0.7426 0.5495; neighbours 1 Ga at 2.49 Å
I ×4 at 0.9995 0.2310 0.6195; neighbours 2 Ga at 2.67 Å
Volume 158.5 Å³ per formula unit, formation energy -225 kJ/mol